## Lowest-energy products of mixtures of solids, 0 K (calculated)

Ac2O3 + 2 Ho → 2 Ac + Ho2O3
Formation energies (eV): Ac2O3 -18.30; Ho 0.00; Ac 0.00; Ho2O3 -19.57.
ΔE = 2×(0.00) + 1×(-19.57) − 1×(-18.30) − 2×(0.00) = -1.27 ± 0.14 eV

Sc2Te3 + 2 Er → 2 ErTe + Sc2Te
Formation energies (eV): Sc2Te3 -7.16; Er 0.00; ErTe -3.01; Sc2Te -2.76.
ΔE = 2×(-3.01) + 1×(-2.76) − 1×(-7.16) − 2×(0.00) = -1.62 ± 0.3 eV

NaBr + Pa: no products of lower energy found

---

Ac2O3 + 2 Er → 2 Ac + Er2O3   −32 ± 3 kcal/mol
Y2Se3 + Lu → LuSe + 2 YSe   −18 ± 5 kcal/mol
2 Tm2Se3 + 3 Zr → 4 TmSe + Zr2Se + ZrSe   −30 ± 11 kcal/mol
3 PCl5 + 5 Sc → 3 P + 5 ScCl3   −823 ± 10 kcal/mol

---

Ac2O3 + Ag2O: no products of lower energy found

DyI3 + Ag: no products of lower energy found

AsBr3 + PrBr3: no products of lower energy found

Sc2S3 + BeS: no products of lower energy found

CrF3 + Pr -> Cr + PrF3
Formation energies (eV): CrF3 -11.90; Pr 0.00; Cr 0.00; PrF3 -17.62.
ΔE = 1×(0.00) + 1×(-17.62) − 1×(-11.90) − 1×(0.00) = -5.72 ± 0.1 eV

ThS2 + Dy2S3: no products of lower energy found

9 NdBr3 + 9 Tm -> 5 Nd + Nd4Br9 + 9 TmBr2
Formation energies (eV): NdBr3 -8.723; Tm 0.000; Nd 0.000; Nd4Br9 -26.872; TmBr2 -6.215.
ΔE = 5×(0.000) + 1×(-26.872) + 9×(-6.215) − 9×(-8.723) − 9×(0.000) ≈ -4.30 ± 0.8 eV

Lu2Se3 + 2 La -> Lu + 2 LaSe + LuSe
Formation energies (eV): Lu2Se3 -10.598; La 0.000; Lu 0.000; LaSe -4.423; LuSe -3.623.
ΔE = 1×(0.000) + 2×(-4.423) + 1×(-3.623) − 1×(-10.598) − 2×(0.000) ≈ -1.87 ± 0.3 eV

Na2Se + Re: no products of lower energy found

2 CuTe + Zr -> 2 Cu + ZrTe2
Formation energies (eV): CuTe -0.26; Zr 0.00; Cu 0.00; ZrTe2 -3.08.
ΔE = 2×(0.00) + 1×(-3.08) − 2×(-0.26) − 1×(0.00) = -2.56 ± 0.19 eV

---

## Bond lengths by coordination number

{"bond": "Ac–O", "neighbours": "6", "average length, median (Å)": "2.32", "average length, middle 80% (Å)": "2.29–2.48", "crystals": "5", "example": "KAcO3"}
{"bond": "Th–O", "neighbours": "6", "average length, median (Å)": "2.30", "average length, middle 80% (Å)": "2.27–2.39", "crystals": "15", "example": "Cs2ThSi6O15"}
{"bond": "Pa–O", "neighbours": "6", "average length, median (Å)": "2.16", "average length, middle 80% (Å)": "2.16–2.28", "crystals": "27", "example": "TlPaO3"}
{"bond": "U–O", "neighbours": "6", "average length, median (Å)": "2.11", "average length, middle 80% (Å)": "2.05–2.24", "crystals": "180", "example": "Sr2CaUO6"}
{"bond": "Np–O", "neighbours": "6", "average length, median (Å)": "2.16", "average length, middle 80% (Å)": "2.01–2.45", "crystals": "18", "example": "RbNpO3"}
{"bond": "Pu–O", "neighbours": "6", "average length, median (Å)": "2.17", "average length, middle 80% (Å)": "2.04–2.37", "crystals": "29", "example": "Ba2PuPaO6"}